## Crystal structure (computed, from a machine-learned potential, ±1.2 kcal/mol per atom)

### K3Zr
Space group Pm-3m (No. 221), 4 atoms in the conventional cell
Cell: a = 5.829 Å
K ×3 at 0.5000 0.0000 0.0000
Zr ×1 at 0.5000 0.5000 0.5000
Volume 198.1 Å³ per formula unit, formation energy 99 kcal/mol